## Crystal structures (calculated, from a machine-learned potential, ±3 kJ/mol per atom)

### MgCo3MnO8
Space group Cm (No. 8), 26 atoms in the conventional cell
Cell: a = 5.016 Å, b = 2.894 Å, c = 17.989 Å, β = 90.08 °
Mg ×2 at 0.9178 0.0000 0.6190
Mn ×2 at 0.9188 0.0000 0.0113
Co ×2 at 0.2544 0.0000 0.2494
Co ×2 at 0.0839 0.5000 0.4815
Co ×2 at 0.0854 0.5000 0.7762
O ×2 at 0.9208 0.0000 0.1997
O ×2 at 0.0858 0.5000 0.0629
O ×2 at 0.0848 0.5000 0.6746
O ×2 at 0.9171 0.0000 0.4336
O ×2 at 0.0879 0.5000 0.2989
O ×2 at 0.2509 0.0000 0.5439
O ×2 at 0.2519 0.0000 0.9590
O ×2 at 0.9187 0.0000 0.8167
Volume 130.6 Å³ per formula unit, formation energy -1827 kJ/mol

### MgCo2Mn2O8
Space group Imm2 (No. 44), 26 atoms in the conventional cell
Cell: a = 5.712 Å, b = 5.715 Å, c = 8.016 Å
Mg ×2 at 0.0000 0.0000 0.9118
Mn ×4 at 0.0000 0.7552 0.5352
Co ×4 at 0.7472 0.5000 0.7906
O ×4 at 0.0000 0.7221 0.7749
O ×4 at 0.2227 0.5000 0.5499
O ×4 at 0.7202 0.5000 0.0270
O ×4 at 0.5000 0.7195 0.8040
Volume 130.9 Å³ per formula unit, formation energy -2296 kJ/mol